Crystal structures (calculated, machine-learned potential, ±0.04 eV/atom)

KUSeO8
Space group P2_1/c (No. 14), 44 atoms in the conventional cell
Cell: a = 8.099 Å, b = 8.578 Å, c = 11.019 Å, β = 108.02 °
K ×4 at 0.5551 0.5408 0.7753; neighbours 9 O at 2.68–3.44 Å
U ×4 at 0.0704 0.1049 0.2942; neighbours 7 O at 1.78–2.53 Å
Se ×4 at 0.6754 0.2562 0.0432; neighbours 4 O at 1.61–1.68 Å
O ×4 at 0.7102 0.4415 0.0931; neighbours 1 Se at 1.68 Å, 1 U at 2.30 Å, 2 K at 2.95–3.44 Å
O ×4 at 0.9145 0.0185 0.3568; neighbours 1 U at 1.78 Å, 1 K at 2.81 Å
O ×4 at 0.6278 0.2531 0.8904; neighbours 1 Se at 1.61 Å, 2 K at 2.68–2.75 Å
O ×4 at 0.5265 0.1886 0.0977; neighbours 1 Se at 1.61 Å, 2 K at 2.73–2.89 Å
O ×4 at 0.2305 0.1897 0.2352; neighbours 1 U at 1.78 Å, 2 K at 2.91–3.21 Å
O ×4 at 0.0234 0.8548 0.1663; neighbours 1 O at 1.31 Å, 2 U at 2.36–2.53 Å
O ×4 at 0.8630 0.1664 0.1077; neighbours 1 Se at 1.65 Å, 1 U at 2.28 Å
O ×4 at 0.1060 0.3221 0.4367; neighbours 1 O at 1.31 Å, 1 U at 2.40 Å
Volume 182.0 Å³ per formula unit, formation energy -1.769 eV/atom

KV2SeO7
Space group Pnma (No. 62), 44 atoms in the conventional cell
Cell: a = 17.620 Å, b = 5.423 Å, c = 7.008 Å
K ×4 at 0.9593 0.7500 0.7337; neighbours 11 O at 2.71–3.41 Å
V ×4 at 0.8864 0.7500 0.2163; neighbours 6 O at 1.61–2.21 Å
V ×4 at 0.6872 0.7500 0.4296; neighbours 4 O at 1.65–1.85 Å
Se ×4 at 0.6469 0.7500 0.9635; neighbours 3 O at 1.68–1.73 Å
O ×4 at 0.7784 0.7500 0.3760; neighbours 2 V at 1.65–2.21 Å
O ×8 at 0.6643 0.4961 0.5551; neighbours 2 V at 1.68–1.96 Å, 1 K at 3.41 Å
O ×4 at 0.6308 0.7500 0.2071; neighbours 1 Se at 1.73 Å, 1 V at 1.85 Å, 2 K at 3.15 Å
O ×8 at 0.5889 0.5122 0.9132; neighbours 1 Se at 1.68 Å, 1 V at 2.03 Å, 2 K at 2.79–2.82 Å
O ×4 at 0.9694 0.7500 0.1202; neighbours 1 V at 1.61 Å, 3 K at 2.71–3.16 Å
Volume 167.4 Å³ per formula unit, formation energy -2.060 eV/atom

KV3Se2O12
Space group P6_3 (No. 173), 36 atoms in the conventional cell
Cell: a = 7.086 Å, c = 11.318 Å
K ×2 at 0.6667 0.3333 0.4587; neighbours 12 O at 2.98–3.49 Å
V ×6 at 0.1199 0.3334 0.2838; neighbours 6 O at 1.65–2.16 Å
Se ×2 at 0.6667 0.3333 0.0115; neighbours 3 O at 1.70 Å
Se ×2 at 0.0000 0.0000 0.5598; neighbours 3 O at 1.70 Å
O ×6 at 0.2215 0.4174 0.4474; neighbours 1 Se at 1.70 Å, 1 V at 1.97 Å, 1 K at 3.49 Å
O ×6 at 0.1353 0.2505 0.1245; neighbours 1 Se at 1.70 Å, 1 V at 1.92 Å, 1 K at 3.17 Å
O ×6 at 0.8747 0.1309 0.3177; neighbours 2 V at 1.65–2.16 Å, 1 K at 2.98 Å
O ×6 at 0.0787 0.5377 0.2555; neighbours 2 V at 1.65–2.14 Å, 1 K at 3.42 Å
Volume 246.1 Å³ per formula unit, formation energy -1.897 eV/atom

KYSe2O6
Space group Pnma (No. 62), 40 atoms in the conventional cell
Cell: a = 13.268 Å, b = 5.699 Å, c = 8.641 Å
K ×4 at 0.1254 0.2500 0.9969; neighbours 8 O at 2.78–3.00 Å
Y ×4 at 0.4043 0.2500 0.8080; neighbours 6 O at 2.22–2.26 Å
Se ×4 at 0.2950 0.7500 0.0124; neighbours 3 O at 1.69 Å
Se ×4 at 0.0700 0.7500 0.7204; neighbours 3 O at 1.68 Å
O ×8 at 0.2922 0.9815 0.8908; neighbours 1 Se at 1.69 Å, 1 Y at 2.25 Å, 1 K at 2.84 Å
O ×4 at 0.1744 0.7500 0.0760; neighbours 1 Se at 1.69 Å, 1 Y at 2.26 Å, 2 K at 3.00 Å
O ×8 at 0.0080 0.9799 0.7993; neighbours 1 Se at 1.69 Å, 1 Y at 2.26 Å, 2 K at 2.78–2.82 Å
O ×4 at 0.0230 0.7500 0.5396; neighbours 1 Se at 1.68 Å, 1 Y at 2.22 Å
Volume 163.3 Å³ per formula unit, formation energy -2.051 eV/atom